# Mixtures of solids and their lowest-energy products at 0 K (computed, from a machine-learned potential)

H2S + Er2S3: no products of lower energy found
2 YI3 + 3 Sr → 2 Y + 3 SrI2   -4.57 ± 0.2 eV